T5Pb3, T = La, Ce, Pr, Nd, Sm, Gd, Tb, Dy, Ho, Er, Tm and Lu, space group P6_3/mcm (No. 193) (calculated, ±0.05 eV/atom)

| compound | a (Å) | c (Å) | formation energy from the elements (eV/atom) |
| --- | --- | --- | --- |
| La5Pb3 | 9.498 | 6.939 | −0.741 |
| Ce5Pb3 | 9.413 | 6.768 | −0.719 |
| Pr5Pb3 | 9.319 | 6.705 | −0.747 |
| Nd5Pb3 | 9.253 | 6.673 | −0.754 |
| Sm5Pb3 | 9.160 | 6.626 | −0.757 |
| Gd5Pb3 | 9.060 | 6.565 | −0.744 |
| Tb5Pb3 | 8.991 | 6.517 | −0.745 |
| Dy5Pb3 | 8.941 | 6.492 | −0.733 |
| Ho5Pb3 | 8.892 | 6.470 | −0.725 |
| Er5Pb3 | 8.856 | 6.453 | −0.711 |
| Tm5Pb3 | 8.823 | 6.435 | −0.696 |
| Lu5Pb3 | 8.727 | 6.363 | −0.674 |